# Crystal structures (calculated, ±5 kJ/mol per atom)

### BiO2
Space group P-1 (No. 2), 12 atoms in the conventional cell
Cell: a = 4.106 Å, b = 6.558 Å, c = 7.225 Å, α = 106.63 °, β = 105.62 °, γ = 91.61 °
Bi ×2 at 0.2740 0.7365 0.5293
Bi ×2 at 0.0320 0.2652 0.0615
O ×2 at 0.2142 0.3858 0.4351
O ×2 at 0.5719 0.2830 0.1424
O ×2 at 0.0822 0.0059 0.1927
O ×2 at 0.1125 0.6031 0.1837
Volume 44.6 Å³ per formula unit, formation energy -266 kJ/mol

---

### CdCo3P8O24
Space group C2 (No. 5), 72 atoms in the conventional cell
Cell: a = 11.848 Å, b = 8.408 Å, c = 9.870 Å, β = 118.28 °
Cd ×2 at 0.5000 0.0529 0.0000
Co ×4 at 0.2528 0.7556 0.2514
Co ×2 at 0.5000 0.9498 0.5000
P ×4 at 0.6879 0.4960 0.9395
P ×4 at 0.8004 0.0011 0.5436
P ×4 at 0.9852 0.2302 0.7675
P ×4 at 0.0041 0.7686 0.7166
O ×4 at 0.9481 0.3680 0.8276
O ×4 at 0.0356 0.6233 0.6593
O ×4 at 0.7883 0.5874 0.9211
O ×4 at 0.6983 0.9163 0.5654
O ×4 at 0.8612 0.1231 0.6818
O ×4 at 0.6302 0.3738 0.7992
O ×4 at 0.5737 0.6153 0.9059
O ×4 at 0.9124 0.8782 0.5745
O ×4 at 0.5470 0.7574 0.6665
O ×4 at 0.9459 0.7565 0.8226
O ×4 at 0.2264 0.9191 0.0882
O ×4 at 0.7640 0.0789 0.3960
Volume 432.9 Å³ per formula unit, formation energy -7884 kJ/mol

---

### Li2H2NBr
Space group P1 (No. 1), 48 atoms in the conventional cell
Cell: a = 8.315 Å, b = 8.975 Å, c = 10.693 Å, α = 82.29 °, β = 88.20 °, γ = 89.76 °
Li ×1 at 0.1191 0.6826 0.7184
Li ×1 at 0.3563 0.8732 0.4217
Li ×1 at 0.8681 0.2099 0.0853
Li ×1 at 0.6120 0.3975 0.7847
Li ×1 at 0.6153 0.6817 0.6993
Li ×1 at 0.8787 0.8163 0.1792
Li ×1 at 0.3821 0.2782 0.3217
Li ×1 at 0.1055 0.3972 0.7997
Li ×1 at 0.3836 0.1399 0.5641
Li ×1 at 0.0906 0.5868 0.0447
Li ×1 at 0.6003 0.4914 0.4542
Li ×1 at 0.9030 0.9471 0.9316
Li ×1 at 0.6256 0.0472 0.3591
Li ×1 at 0.8432 0.6315 0.8944
Li ×1 at 0.3481 0.4545 0.6068
Li ×1 at 0.1361 0.0356 0.1518
H ×1 at 0.6495 0.1663 0.5505
H ×1 at 0.4327 0.3617 0.9988
H ×1 at 0.5095 0.3979 0.0119
H ×1 at 0.1680 0.9721 0.8888
H ×1 at 0.8754 0.0576 0.3780
H ×1 at 0.6580 0.5662 0.8462
H ×1 at 0.1543 0.5149 0.6529
H ×1 at 0.8680 0.9792 0.4115
H ×1 at 0.1499 0.9016 0.9329
H ×1 at 0.4138 0.3559 0.4686
H ×1 at 0.9132 0.7320 0.0324
H ×1 at 0.6575 0.0928 0.5923
H ×1 at 0.9277 0.0110 0.0992
H ×1 at 0.5650 0.5154 0.6203
H ×1 at 0.0605 0.5624 0.8821
H ×1 at 0.4128 0.0758 0.3975
Br ×1 at 0.8682 0.8462 0.7139
Br ×1 at 0.6237 0.7735 0.3272
Br ×1 at 0.1363 0.3121 0.1727
Br ×1 at 0.3596 0.2322 0.7815
Br ×1 at 0.3678 0.8453 0.6569
Br ×1 at 0.1461 0.7943 0.2877
Br ×1 at 0.6749 0.2992 0.2417
Br ×1 at 0.8565 0.2329 0.8515
N ×1 at 0.9903 0.4819 0.4289
N ×1 at 0.4629 0.7030 0.0316
N ×1 at 0.1249 0.1547 0.5531
N ×1 at 0.3922 0.0357 0.0785
N ×1 at 0.9952 0.1757 0.5596
N ×1 at 0.5207 0.0325 0.0527
N ×1 at 0.8597 0.4835 0.4461
N ×1 at 0.3378 0.6642 0.0361
Volume 98.8 Å³ per formula unit, formation energy -391 kJ/mol

---

### Ho2SiO5
Space group P2_1/c (No. 14), 32 atoms in the conventional cell
Cell: a = 8.998 Å, b = 6.834 Å, c = 6.651 Å, β = 106.10 °
Ho ×4 at 0.4739 0.8740 0.7671
Ho ×4 at 0.8772 0.3611 0.5631
Si ×4 at 0.7994 0.9116 0.5282
O ×4 at 0.6142 0.1182 0.9402
O ×4 at 0.8957 0.7179 0.5207
O ×4 at 0.6146 0.8648 0.4936
O ×4 at 0.7913 0.4277 0.8406
O ×4 at 0.8764 0.4510 0.2288
Volume 98.2 Å³ per formula unit, formation energy -2881 kJ/mol

---

### Mn9O13
Space group P1 (No. 1), 22 atoms in the conventional cell
Cell: a = 2.912 Å, b = 5.196 Å, c = 16.602 Å, α = 96.81 °, β = 92.24 °, γ = 104.41 °
Mn ×1 at 0.4957 0.4946 0.4953
Mn ×1 at 0.3939 0.7602 0.0555
Mn ×1 at 0.6150 0.2389 0.9534
Mn ×1 at 0.2117 0.9084 0.4127
Mn ×1 at 0.7760 0.0833 0.5795
Mn ×1 at 0.1588 0.2651 0.1266
Mn ×1 at 0.8325 0.7207 0.8750
Mn ×1 at 0.7106 0.2908 0.2857
Mn ×1 at 0.2887 0.7061 0.7081
O ×1 at 0.0272 0.0365 0.0205
O ×1 at 0.2665 0.4521 0.2305
O ×1 at 0.7315 0.5490 0.7588
O ×1 at 0.7511 0.4745 0.0843
O ×1 at 0.2562 0.5354 0.9298
O ×1 at 0.5759 0.0607 0.1575
O ×1 at 0.4324 0.9483 0.8562
O ×1 at 0.1434 0.0937 0.3238
O ×1 at 0.8564 0.9051 0.6678
O ×1 at 0.6478 0.6323 0.3922
O ×1 at 0.3423 0.3573 0.5965
O ×1 at 0.7571 0.1940 0.4675
O ×1 at 0.2293 0.7930 0.5225
Volume 241.0 Å³ per formula unit, formation energy -4081 kJ/mol

---

### YUTe6
Space group Amm2 (No. 38), 16 atoms in the conventional cell
Cell: a = 4.325 Å, b = 4.322 Å, c = 25.067 Å
Y ×2 at 0.0000 0.0000 0.1674
U ×2 at 0.5000 0.5000 0.3333
Te ×2 at 0.0000 0.5000 0.0709
Te ×2 at 0.5000 0.0000 0.4287
Te ×2 at 0.0000 0.0000 0.2949
Te ×2 at 0.5000 0.5000 0.2052
Te ×2 at 0.0000 0.5000 0.4287
Te ×2 at 0.5000 0.0000 0.0706
Volume 234.3 Å³ per formula unit, formation energy -750 kJ/mol

---

### Mg6NiSi
Space group Amm2 (No. 38), 16 atoms in the conventional cell
Cell: a = 4.658 Å, b = 6.114 Å, c = 10.459 Å
Mg ×4 at 0.0000 0.2581 0.0924
Mg ×2 at 0.0000 0.5000 0.8370
Mg ×4 at 0.5000 0.2349 0.9084
Mg ×2 at 0.5000 0.5000 0.6679
Si ×2 at 0.5000 0.5000 0.1780
Ni ×2 at 0.0000 0.5000 0.3152
Volume 148.9 Å³ per formula unit, formation energy 44 kJ/mol

---

### MgMn6Ge6
Space group P6/mmm (No. 191), 13 atoms in the conventional cell
Cell: a = 5.155 Å, c = 8.069 Å
Mg ×1 at 0.0000 0.0000 0.0000
Mn ×6 at 0.0000 0.5000 0.2500
Ge ×2 at 0.0000 0.0000 0.3370
Ge ×2 at 0.6667 0.3333 0.5000
Ge ×2 at 0.6667 0.3333 0.0000
Volume 185.7 Å³ per formula unit, formation energy -211 kJ/mol